# Relaxed crystal structures (computed, ±0.03 eV per atom)

### Zn2Fe2O5
Space group Pbam (No. 55), 18 atoms in the conventional cell
Cell: a = 7.379 Å, b = 10.158 Å, c = 3.241 Å
Zn ×4; neighbours 4 O at 1.90–2.05 Å
Fe ×4; neighbours 4 O at 1.77–1.95 Å
O ×2; neighbours 2 Fe at 1.77 Å
O ×4; neighbours 1 Fe at 1.85 Å, 2 Zn at 1.90 Å
O ×4; neighbours 2 Fe at 1.95 Å, 2 Zn at 2.03–2.05 Å
Volume 121.5 Å³ per formula unit, formation energy −14.65 eV per formula unit

### ZnFe5O7
Space group Cmcm (No. 63), 52 atoms in the conventional cell
Cell: a = 2.884 Å, b = 9.917 Å, c = 18.077 Å
Zn ×4; neighbours 6 O at 2.06–2.23 Å
Fe ×8; neighbours 6 O at 2.00–2.15 Å
Fe ×8; neighbours 5 O at 1.93–2.05 Å
Fe ×4; neighbours 6 O at 2.04 Å
O ×8; neighbours 5 Fe at 2.04–2.15 Å
O ×8; neighbours 3 Fe at 2.00–2.05 Å, 2 Zn at 2.23 Å
O ×8; neighbours 5 Fe at 2.04–2.14 Å
O ×4; neighbours 2 Fe at 1.93 Å, 2 Zn at 2.06 Å
Volume 129.3 Å³ per formula unit, formation energy −20.00 eV per formula unit

### ZnFe2O4
Space group Cm (No. 8), 84 atoms in the conventional cell
Cell: a = 10.278 Å, b = 5.928 Å, c = 14.494 Å, β = 90.26 °
Zn ×2; neighbours 4 O at 1.96–1.98 Å
Zn ×2; neighbours 6 O at 2.07–2.12 Å
Zn ×2; neighbours 6 O at 2.06–2.13 Å
Zn ×2; neighbours 6 O at 2.07–2.13 Å
Zn ×2; neighbours 6 O at 2.07–2.11 Å
Zn ×2; neighbours 6 O at 2.06–2.10 Å
Fe ×4; neighbours 6 O at 1.98–2.04 Å
Fe ×2; neighbours 4 O at 1.88–1.91 Å
Fe ×2; neighbours 6 O at 1.96–2.07 Å
Fe ×4; neighbours 6 O at 1.99–2.04 Å
Fe ×2; neighbours 4 O at 1.87–1.90 Å
Fe ×4; neighbours 6 O at 1.97–2.06 Å
Fe ×2; neighbours 4 O at 1.87–1.91 Å
Fe ×2; neighbours 4 O at 1.88–1.92 Å
Fe ×2; neighbours 4 O at 1.88–1.93 Å
O ×4; neighbours 2 Zn at 1.96–2.06 Å, 2 Fe at 1.96 Å
O ×2; neighbours 3 Fe at 1.89–2.04 Å, 1 Zn at 2.13 Å
O ×2; neighbours 1 Zn at 1.98 Å, 3 Fe at 2.00–2.02 Å
O ×4; neighbours 2 Fe at 1.88–1.99 Å, 2 Zn at 2.07 Å
O ×2; neighbours 3 Fe at 1.90–2.03 Å, 1 Zn at 2.12 Å
O ×2; neighbours 3 Fe at 1.90–2.03 Å, 1 Zn at 2.11 Å
O ×4; neighbours 2 Fe at 1.87–1.99 Å, 2 Zn at 2.06 Å
O ×2; neighbours 3 Fe at 1.88–2.04 Å, 1 Zn at 2.12 Å
O ×2; neighbours 3 Fe at 1.91–2.03 Å, 1 Zn at 2.12 Å
O ×4; neighbours 2 Fe at 1.87–1.99 Å, 2 Zn at 2.08 Å
O ×2; neighbours 3 Fe at 1.91–2.04 Å, 1 Zn at 2.11 Å
O ×4; neighbours 2 Fe at 1.88–2.00 Å, 2 Zn at 2.07 Å
O ×2; neighbours 2 Fe at 1.97 Å, 2 Zn at 1.98–2.06 Å
O ×2; neighbours 3 Fe at 1.91–2.03 Å, 1 Zn at 2.11 Å
O ×2; neighbours 3 Fe at 1.90–2.03 Å, 1 Zn at 2.13 Å
O ×2; neighbours 4 Fe at 1.93–2.07 Å
O ×4; neighbours 3 Fe at 1.90–2.04 Å, 1 Zn at 2.10 Å
O ×2; neighbours 3 Fe at 1.92–2.03 Å, 1 Zn at 2.10 Å
Volume 73.6 Å³ per formula unit, formation energy −12.09 eV per formula unit

# Relaxed crystal structures (±0.05 eV/atom)

### Mg6FeZn
Space group Amm2 (No. 38), 16 atoms in the conventional cell
Cell: a = 4.834 Å, b = 6.132 Å, c = 10.506 Å
Mg ×4 at 0.0000 0.2613 0.0916
Mg ×2 at 0.0000 0.5000 0.8357
Mg ×4 at 0.5000 0.2422 0.9116
Mg ×2 at 0.5000 0.5000 0.6652
Zn ×2 at 0.0000 0.5000 0.3247
Fe ×2 at 0.5000 0.5000 0.1680
Volume 155.7 Å³ per formula unit, formation energy 0.133 eV/atom

### MgWRu2
Space group Imm2 (No. 44), 8 atoms in the conventional cell
Cell: a = 3.092 Å, b = 4.269 Å, c = 8.870 Å
Mg ×2 at 0.0000 0.0000 0.4976
Ru ×2 at 0.5000 0.5000 0.4932
Ru ×2 at 0.5000 0.0000 0.2487
W ×2 at 0.0000 0.5000 0.2605
Volume 58.5 Å³ per formula unit, formation energy 0.146 eV/atom

### OsP2
Space group Pnnm (No. 58), 6 atoms in the conventional cell
Cell: a = 5.098 Å, b = 5.891 Å, c = 2.910 Å
P ×4 at 0.8379 0.8724 0.0000
Os ×2 at 0.0000 0.5000 0.0000
Volume 43.7 Å³ per formula unit, formation energy -0.547 eV/atom

### AgCO3
Space group C2/c (No. 15), 20 atoms in the conventional cell
Cell: a = 8.977 Å, b = 4.700 Å, c = 6.546 Å, β = 124.89 °
Ag ×4 at 0.7500 0.2500 0.5000
C ×4 at 0.0000 0.2421 0.2500
O ×4 at 0.0000 0.5209 0.2500
O ×8 at 0.3664 0.3837 0.7283
Volume 56.6 Å³ per formula unit, formation energy -0.886 eV/atom

### CdH12C2N6S2Cl4
Space group P2_1/c (No. 14), 54 atoms in the conventional cell
Cell: a = 7.208 Å, b = 8.362 Å, c = 12.327 Å, β = 119.34 °
Cd ×2 at 0.5000 0.5000 0.5000
H ×4 at 0.7467 0.9700 0.4405
H ×4 at 0.6713 0.0333 0.7640
H ×4 at 0.7257 0.1770 0.4241
H ×4 at 0.8082 0.8506 0.6226
H ×4 at 0.9373 0.0112 0.8383
H ×4 at 0.7737 0.8496 0.7897
C ×4 at 0.7647 0.0962 0.5883
S ×4 at 0.7595 0.2738 0.6535
N ×4 at 0.7865 0.9604 0.6519
N ×4 at 0.7951 0.9649 0.7680
N ×4 at 0.7496 0.0791 0.4773
Cl ×4 at 0.8278 0.6587 0.5135
Cl ×4 at 0.4148 0.3746 0.2873
Volume 323.8 Å³ per formula unit, formation energy -0.363 eV/atom

### La2Zn17
Space group R-3m (No. 166), 57 atoms in the conventional cell
Cell: a = 9.072 Å, c = 13.281 Å
La ×6 at 0.6667 0.3333 0.9972
Zn ×18 at 0.5030 0.0060 0.8457
Zn ×6 at 0.6667 0.3333 0.4315
Zn ×9 at 0.1667 0.3333 0.8333
Zn ×18 at 0.0419 0.6667 0.6667
Volume 315.5 Å³ per formula unit, formation energy -0.280 eV/atom

# Isostructural E2ZnH4, E = K, Rb and Cs, Pnma (No. 62) (±5 kJ/mol per atom)

compound: K2ZnH4, Rb2ZnH4, Cs2ZnH4
a (Å): 7.648, 8.022, 8.439
b (Å): 5.742, 5.955, 6.208
c (Å): 10.119, 10.475, 10.899
E–H distance (Å): 2.68, 2.83, 3.00
formation energy from the elements (kJ/mol): −192, −195, −212

# LiZnH2PO5 polymorphs (±7 meV/atom)

1) Pca2_1, 102.1 Å³ per formula unit, relative energy 0 meV/atom; a = 16.485 Å, b = 4.991 Å, c = 9.930 Å
   Li: 4 O at 1.91–1.97 Å
   Zn: 4 O at 1.92–1.97 Å
   P: 4 O at 1.53 Å
   H: 1 O at 0.97 Å
   O: 0 to 1 P at 1.53 Å, 0 to 1 Li at 1.91–1.97 Å, 0 to 1 Zn at 1.92–1.97 Å, 0 to 2 H at 0.97 Å
2) Pna2_1, 105.9 Å³ per formula unit, relative energy 7 meV/atom; a = 10.769 Å, b = 7.911 Å, c = 4.971 Å
   Li: 4 O at 1.91–1.97 Å
   Zn: 4 O at 1.92–1.96 Å
   P: 4 O at 1.53 Å
   H: 1 O at 0.97 Å
   O: 0 to 1 P at 1.53 Å, 0 to 1 Li at 1.91–1.97 Å, 0 to 1 Zn at 1.92–1.96 Å, 0 to 2 H at 0.97 Å